Crystal structure (computed, machine-learned potential, ±5 kJ/mol per atom)

Zn2RuN3
Space group Cmc2_1 (No. 36), 24 atoms in the conventional cell
Cell: a = 9.769 Å, b = 5.637 Å, c = 5.268 Å
Zn ×8 at 0.1664 0.1638 0.9720
Ru ×4 at 0.0000 0.3262 0.4618
N ×8 at 0.1600 0.1772 0.3561
N ×4 at 0.5000 0.8574 0.8263
Volume 72.5 Å³ per formula unit, formation energy 182 kJ/mol